## Relaxed crystal structures (calculated, ±0.05 eV/atom)

Rb2K2Re6S13
Space group C2/c (No. 15), 92 atoms in the conventional cell
Cell: a = 9.849 Å, b = 16.283 Å, c = 13.496 Å, β = 100.96 °
K ×8; neighbours 8 S at 3.03–3.99 Å
Rb ×8; neighbours 10 S at 3.18–4.02 Å
Re ×8; neighbours 5 S at 2.40–2.42 Å, 4 Re at 2.60–2.61 Å
Re ×8; neighbours 5 S at 2.40–2.46 Å, 4 Re at 2.60–2.62 Å
Re ×8; neighbours 5 S at 2.39–2.44 Å, 4 Re at 2.60–2.62 Å
S ×8; neighbours 3 Re at 2.41 Å, 1 K at 3.23 Å, 2 Rb at 3.37–3.42 Å
S ×8; neighbours 3 Re at 2.41 Å, 2 K at 3.43–3.99 Å, 1 Rb at 3.80 Å
S ×4; neighbours 2 Re at 2.44 Å, 2 K at 3.11 Å, 2 Rb at 3.95 Å
S ×8; neighbours 3 Re at 2.40 Å, 1 K at 3.15 Å
S ×8; neighbours 1 S at 2.10 Å, 1 Re at 2.42 Å, 2 K at 3.03–3.63 Å, 2 Rb at 3.72–4.02 Å
S ×8; neighbours 3 Re at 2.39–2.41 Å, 2 Rb at 3.18–3.28 Å
S ×8; neighbours 1 S at 2.12 Å, 1 Re at 2.46 Å, 1 K at 3.15 Å, 2 Rb at 3.32–3.50 Å
Volume 531.2 Å³ per formula unit, formation energy -0.850 eV/atom

K2Re
Space group P-62m (No. 189), 9 atoms in the conventional cell
Cell: a = 10.468 Å, c = 2.692 Å
K ×3; neighbours 8 K at 2.69–3.74 Å, 5 Re at 3.59–3.69 Å
K ×3; neighbours 8 K at 2.69–3.74 Å, 4 Re at 3.54–3.64 Å
Re ×1; neighbours 2 Re at 2.69 Å, 9 K at 3.59–3.64 Å
Re ×2; neighbours 2 Re at 2.69 Å, 9 K at 3.54–3.69 Å
Volume 85.2 Å³ per formula unit, formation energy 1.643 eV/atom